## Crystal structure (calculated, machine-learned potential, ±0.03 eV per atom)

PrFePO
Space group P4/nmm (No. 129), 8 atoms in the conventional cell, origin choice 2
Cell: a = 3.886 Å, c = 8.253 Å
Pr ×2 at 0.2500 0.2500 0.8506; neighbours 4 O at 2.30 Å, 4 P at 3.27 Å, 4 Fe at 3.49 Å
Fe ×2 at 0.7500 0.2500 0.5000; neighbours 4 P at 2.24 Å, 4 Fe at 2.75 Å, 4 Pr at 3.49 Å
P ×2 at 0.2500 0.2500 0.3640; neighbours 4 Fe at 2.24 Å, 4 Pr at 3.27 Å
O ×2 at 0.7500 0.2500 0.0000; neighbours 4 Pr at 2.30 Å
Volume 62.3 Å³ per formula unit, formation energy -8.29 eV per formula unit
Same arrangement of atoms: CaFeAsF, CoLaPO, LaCrAsO, LaFePO